# Relaxed crystal structure (calculated, machine-learned potential, ±3 kJ/mol per atom)

Li3Mn3O8
Space group P6_3mc (No. 186), 28 atoms in the conventional cell
Cell: a = 5.647 Å, c = 9.770 Å
Li ×2 at 0.6667 0.3333 0.0115; neighbours 6 O at 1.99–2.40 Å
Li ×2 at 0.6667 0.3333 0.3992; neighbours 4 O at 1.93–2.04 Å
Li ×2 at 0.0000 0.0000 0.4963; neighbours 4 O at 1.78–1.88 Å
Mn ×6 at 0.8323 0.6646 0.7133; neighbours 6 O at 1.87–1.92 Å, 2 Mn at 2.81 Å
O ×6 at 0.8447 0.6893 0.1095; neighbours 2 Li at 1.88–1.99 Å, 2 Mn at 1.88 Å
O ×6 at 0.5139 0.4861 0.8190; neighbours 2 Mn at 1.87 Å, 2 Li at 1.93–2.40 Å
O ×2 at 0.6667 0.3333 0.6077; neighbours 3 Mn at 1.92 Å, 1 Li at 2.04 Å
O ×2 at 0.0000 0.0000 0.8136; neighbours 1 Li at 1.78 Å, 3 Mn at 1.91 Å
Volume 134.9 Å³ per formula unit, formation energy -2568 kJ/mol


# Relaxed crystal structures

Ba2BiV3O11
Space group P2_1/c (No. 14), 68 atoms in the conventional cell
Cell: a = 12.265 Å, b = 7.729 Å, c = 11.199 Å, β = 103.14 °
Ba ×4 at 0.7279 0.2716 0.0562
Ba ×4 at 0.0551 0.2502 0.3900
V ×4 at 0.4010 0.2438 0.4755
V ×4 at 0.1848 0.0176 0.6689
V ×4 at 0.8189 0.9808 0.8252
Bi ×4 at 0.4985 0.9989 0.2324
O ×4 at 0.6862 0.0601 0.7758
O ×4 at 0.2809 0.1355 0.4461
O ×4 at 0.5134 0.8036 0.3778
O ×4 at 0.1048 0.5572 0.7695
O ×4 at 0.3769 0.0433 0.9711
O ×4 at 0.8350 0.7491 0.8327
O ×4 at 0.8704 0.0610 0.2194
O ×4 at 0.5166 0.6994 0.1323
O ×4 at 0.6812 0.4438 0.8151
O ×4 at 0.8765 0.4433 0.4649
O ×4 at 0.8900 0.0628 0.4628
Volume 258.5 Å³ per formula unit, formation energy -4310 kJ/mol

---

Al2Sb2O7
Space group P1 (No. 1), 22 atoms in the conventional cell
Cell: a = 6.628 Å, b = 7.146 Å, c = 7.338 Å, α = 117.44 °, β = 91.66 °, γ = 117.31 °
Al ×1 at 0.8004 0.6170 0.0988
Al ×1 at 0.9328 0.8688 0.8205
Al ×1 at 0.8823 0.2570 0.1082
Al ×1 at 0.4056 0.3154 0.1887
Sb ×1 at 0.3793 0.7354 0.6227
Sb ×1 at 0.3690 0.7575 0.1167
Sb ×1 at 0.3108 0.1319 0.5516
Sb ×1 at 0.8729 0.2045 0.5097
O ×1 at 0.1021 0.1690 0.0532
O ×1 at 0.6579 0.3323 0.1069
O ×1 at 0.7044 0.0241 0.1966
O ×1 at 0.4891 0.5199 0.4711
O ×1 at 0.7190 0.9733 0.8038
O ×1 at 0.8167 0.6340 0.8687
O ×1 at 0.4422 0.9002 0.4534
O ×1 at 0.3315 0.0465 0.2391
O ×1 at 0.1913 0.9078 0.7056
O ×1 at 0.2820 0.6167 0.8125
O ×1 at 0.9611 0.9299 0.3859
O ×1 at 0.0499 0.5515 0.1042
O ×1 at 0.4965 0.5659 0.1140
O ×1 at 0.0530 0.4413 0.4182
Volume 130.5 Å³ per formula unit, formation energy -2445 kJ/mol